# Relaxed crystal structures (calculated, from a machine-learned potential, ±0.03 eV per atom)

CuVO3
Space group Im-3 (No. 204), 40 atoms in the conventional cell
Cell: a = 7.204 Å
V ×8 at 0.7500 0.7500 0.2500
Cu ×2 at 0.5000 0.5000 0.5000
Cu ×6 at 0.5000 0.0000 0.5000
O ×24 at 0.8154 0.0000 0.3039
Volume 46.7 Å³ per formula unit, formation energy −8.96 eV per formula unit

---

NaSn2Ge2P5SO24
Space group P1 (No. 1), 105 atoms in the conventional cell
Cell: a = 8.201 Å, b = 8.205 Å, c = 22.084 Å, α = 89.96 °, β = 89.66 °, γ = 60.12 °
Na: neighbours 6 to 7 O at 2.39–3.04 Å
Sn: neighbours 6 O at 1.95–2.11 Å
Ge: neighbours 6 O at 1.78–2.03 Å
P: neighbours 4 O at 1.50–1.54 Å
S: neighbours 4 O at 1.45–1.48 Å
O: neighbours 0 to 1 P at 1.50–1.54 Å, 0 to 1 Ge at 1.78–2.03 Å, 0 to 1 Sn at 1.95–2.11 Å, 0 to 1 Na at 2.39–3.04 Å, 0 to 1 S at 1.45–1.48 Å
Volume 429.4 Å³ per formula unit, formation energy −77.64 eV per formula unit

---

BaSrZrSnO6
Space group F-43m (No. 216), 40 atoms in the conventional cell
Cell: a = 8.219 Å
Ba ×4 at 0.5000 0.5000 0.0000
Sr ×4 at 0.5000 0.5000 0.5000
Zr ×4 at 0.2500 0.2500 0.7500
Sn ×4 at 0.2500 0.7500 0.7500
O ×24 at 0.4982 0.7500 0.7500
Volume 138.8 Å³ per formula unit, formation energy −31.40 eV per formula unit
Same arrangement of atoms: KPrHfWO6, KLaDyNbO6, KCaTbWO6, BaCaSmNbO6